## Polymorphs of CaC2O4 (calculated, machine-learned potential, ±1.1 kcal/mol)

A) P2/m, 106.1 Å³ per formula unit, relative energy 81.8 kcal/mol
   Ca: 7 O at 2.23–2.64 Å
   C: 1 to 2 O at 1.25–1.30 Å, 1 C at 1.37–1.56 Å
   O: 0 to 1 C at 1.25–1.30 Å, 1 to 2 Ca at 2.23–2.64 Å, 0 to 1 O at 1.45 Å

B) Pbca, 84.7 Å³ per formula unit, relative energy 9.6 kcal/mol
   Ca: 8 O at 2.34–2.59 Å
   C: 2 O at 1.25 Å, 1 C at 1.56 Å
   O: 1 C at 1.25 Å, 2 Ca at 2.34–2.59 Å

C) Pmna, 108.2 Å³ per formula unit, relative energy 0.0 kcal/mol
   Ca: 7 O at 2.32–2.44 Å
   C: 2 O at 1.24–1.26 Å, 1 C at 1.56 Å
   O: 1 C at 1.24–1.26 Å, 1 to 2 Ca at 2.32–2.44 Å


## Polymorphs of CaC2O5 (±1.2 kcal/mol)

a) P-1, 118.9 Å³ per formula unit, energy above the lowest 0.0 kcal/mol
   Ca: 7 to 8 O at 2.18–3.09 Å
   C: 2 O at 1.16–1.27 Å, 0 to 1 C at 1.55 Å
   O: 0 to 1 C at 1.16–1.27 Å, 1 to 2 Ca at 2.18–3.09 Å, 0 to 1 O at 1.55 Å

b) P2_1/c, 107.3 Å³ per formula unit, energy above the lowest 46.5 kcal/mol
   Ca: 8 O at 2.34–2.73 Å
   C: 2 O at 1.25 Å, 1 C at 1.55 Å
   O: 0 to 1 C at 1.25 Å, 1 to 2 Ca at 2.34–2.73 Å

c) C2/m, 107.8 Å³ per formula unit, energy above the lowest 47.0 kcal/mol
   Ca: 8 O at 2.34–2.68 Å
   C: 2 O at 1.25 Å, 1 C at 1.55 Å
   O: 0 to 1 C at 1.25 Å, 1 to 2 Ca at 2.34–2.68 Å


## Polymorphs of CaC4 (±0.8 kcal/mol)

a) P2/m, 49.4 Å³ per formula unit, relative energy 0.0 kcal/mol
   Ca: 16 C at 2.58–2.95 Å, 6 Ca at 3.48–4.04 Å
   C: 3 C at 1.40–1.51 Å, 4 Ca at 2.58–2.95 Å

b) Pm, 91.6 Å³ per formula unit, relative energy 25.1 kcal/mol
   Ca: 7 to 8 C at 2.47–3.11 Å, 4 Ca at 3.87–3.97 Å
   C: 1 to 2 C at 1.23–1.37 Å, 0 to 3 Ca at 2.47–3.11 Å


## Polymorphs of CaCd2 (±7 meV/atom)

1) P6_3/mmc, 73.7 Å³ per formula unit, relative energy 0 meV/atom; a = 5.967 Å, c = 9.564 Å
   Ca (0.333, 0.667, 0.060): 12 Cd at 3.42–3.49 Å, 4 Ca at 3.63 Å
   Cd (0.000, 0.000, 0.000): 6 Cd at 2.97 Å, 6 Ca at 3.49 Å
   Cd (0.340, 0.170, 0.250): 6 Cd at 2.93–3.04 Å, 6 Ca at 3.42–3.49 Å
2) Imma, 76.9 Å³ per formula unit, relative energy 3 meV/atom; a = 4.900 Å, b = 7.451 Å, c = 8.429 Å
   Ca (0.000, 0.750, 0.039): 12 Cd at 3.32–3.51 Å, 4 Ca at 3.78–4.32 Å
   Cd (0.000, 0.956, 0.665): 4 Cd at 2.84–3.07 Å, 6 Ca at 3.32–3.51 Å